Relaxed crystal structure (calculated, from a machine-learned potential, ±0.03 eV per atom)

### Li3Cr2P3O12
Space group C2/c (No. 15), 80 atoms in the conventional cell
Cell: a = 14.106 Å, b = 8.663 Å, c = 8.434 Å, β = 123.97 °
Li ×8; neighbours 5 O at 2.01–2.29 Å
Li ×4; neighbours 6 O at 2.11–2.24 Å
Cr ×8; neighbours 6 O at 1.90–2.00 Å
P ×4; neighbours 4 O at 1.53 Å
P ×8; neighbours 4 O at 1.49–1.56 Å
O ×8; neighbours 1 P at 1.49 Å, 1 Cr at 1.90 Å
O ×8; neighbours 1 P at 1.56 Å, 1 Cr at 1.98 Å, 2 Li at 2.05–2.24 Å
O ×8; neighbours 1 P at 1.53 Å, 1 Cr at 1.96 Å, 1 Li at 2.29 Å
O ×8; neighbours 1 P at 1.54 Å, 1 Cr at 1.96 Å, 2 Li at 2.11–2.13 Å
O ×8; neighbours 1 P at 1.53 Å, 1 Cr at 1.97 Å, 1 Li at 2.01 Å
O ×8; neighbours 1 P at 1.54 Å, 1 Cr at 2.00 Å, 2 Li at 2.21 Å
Volume 213.7 Å³ per formula unit, formation energy -50.95 eV per formula unit